## Crystal structures (calculated, ±0.03 eV/atom)

### Ni2BiBP2O10
Space group P2_1/m (No. 11), 32 atoms in the conventional cell
Cell: a = 5.019 Å, b = 11.210 Å, c = 6.290 Å, β = 107.07 °
Ni ×4 at 0.1522 0.1052 0.6658
Bi ×2 at 0.2486 0.7500 0.0566
B ×2 at 0.4379 0.7500 0.5123
P ×4 at 0.7057 0.9356 0.7859
O ×2 at 0.6271 0.7500 0.3740
O ×2 at 0.1505 0.7500 0.3619
O ×4 at 0.4639 0.8555 0.6547
O ×4 at 0.8545 0.8746 0.0086
O ×4 at 0.5692 0.0522 0.8191
O ×4 at 0.9162 0.9508 0.6540
Volume 169.1 Å³ per formula unit, formation energy −2.132 eV/atom

### Bi3B7O12
Space group P-1 (No. 2), 44 atoms in the conventional cell
Cell: a = 6.925 Å, b = 9.051 Å, c = 9.267 Å, α = 96.68 °, β = 104.65 °, γ = 96.11 °
Bi ×2 at 0.1592 0.2351 0.7391
Bi ×2 at 0.6416 0.0444 0.1908
Bi ×2 at 0.5128 0.3401 0.0129
B ×2 at 0.9918 0.3302 0.3198
B ×2 at 0.8131 0.0621 0.8546
B ×2 at 0.9161 0.8026 0.9051
B ×2 at 0.8074 0.5238 0.8061
B ×2 at 0.6910 0.3168 0.4543
B ×2 at 0.6487 0.7041 0.5173
B ×2 at 0.6401 0.2538 0.6942
O ×2 at 0.9408 0.2117 0.1838
O ×2 at 0.9806 0.1620 0.9316
O ×2 at 0.9366 0.5280 0.7202
O ×2 at 0.8507 0.7118 0.5587
O ×2 at 0.8069 0.3480 0.3624
O ×2 at 0.7507 0.2541 0.5828
O ×2 at 0.6540 0.1167 0.7646
O ×2 at 0.7833 0.6546 0.8900
O ×2 at 0.7010 0.3885 0.8151
O ×2 at 0.5759 0.7503 0.3785
O ×2 at 0.7831 0.9130 0.8595
O ×2 at 0.5109 0.6564 0.5921
Volume 276.3 Å³ per formula unit, formation energy −2.212 eV/atom

### Bi25BO39
Space group P1 (No. 1), 65 atoms in the conventional cell
Cell: a = 8.831 Å, b = 9.068 Å, c = 14.895 Å, α = 96.63 °, β = 91.39 °, γ = 108.31 °
Bi: neighbours 3 to 6 O at 2.02–2.91 Å
B: neighbours 3 O at 1.37–1.40 Å
O: neighbours 2 to 4 Bi at 2.02–2.91 Å, 0 to 1 B at 1.37–1.40 Å
Volume 1122.5 Å³ per formula unit, formation energy −1.163 eV/atom

### Bi3B5O12
Space group Pnma (No. 62), 80 atoms in the conventional cell
Cell: a = 6.499 Å, b = 7.705 Å, c = 18.553 Å
Bi ×8 at 0.4853 0.5172 0.4045
Bi ×4 at 0.0392 0.7500 0.3137
B ×4 at 0.9349 0.7500 0.6105
B ×8 at 0.1278 0.4043 0.2704
B ×4 at 0.8312 0.7500 0.4818
B ×4 at 0.2025 0.7500 0.5113
O ×4 at 0.7749 0.7500 0.5532
O ×4 at 0.8771 0.7500 0.7675
O ×4 at 0.1386 0.7500 0.5853
O ×4 at 0.0287 0.7500 0.4601
O ×8 at 0.1125 0.4064 0.3442
O ×8 at 0.1460 0.5573 0.2354
O ×8 at 0.6732 0.4090 0.5013
O ×4 at 0.3390 0.7500 0.3536
O ×4 at 0.6833 0.7500 0.4272
Volume 232.3 Å³ per formula unit, formation energy −2.183 eV/atom

### BiB3O6
Space group C2 (No. 5), 20 atoms in the conventional cell
Cell: a = 7.097 Å, b = 4.980 Å, c = 6.496 Å, β = 105.53 °
Bi ×2 at 0.0000 0.9515 0.0000
B ×2 at 0.0000 0.6585 0.5000
B ×4 at 0.2481 0.5055 0.3054
O ×4 at 0.1471 0.4887 0.4519
O ×4 at 0.0927 0.8362 0.6843
O ×4 at 0.2071 0.6545 0.1220
Volume 110.6 Å³ per formula unit, formation energy −2.353 eV/atom

### Bi3B6O14
Space group P1 (No. 1), 23 atoms in the conventional cell
Cell: a = 6.504 Å, b = 6.566 Å, c = 6.663 Å, α = 87.76 °, β = 89.75 °, γ = 61.40 °
Bi ×1 at 0.3331 0.7173 0.5588
Bi ×1 at 0.8059 0.9214 0.2323
Bi ×1 at 0.9891 0.3084 0.8473
B ×1 at 0.3439 0.6491 0.9675
B ×1 at 0.0031 0.2616 0.3407
B ×1 at 0.7857 0.8628 0.7018
B ×1 at 0.2886 0.3792 0.1969
B ×1 at 0.4799 0.2500 0.8471
B ×1 at 0.4005 0.1272 0.5125
O ×1 at 0.2562 0.8520 0.8593
O ×1 at 0.9201 0.1676 0.1901
O ×1 at 0.9522 0.8664 0.5391
O ×1 at 0.5090 0.4597 0.8649
O ×1 at 0.5855 0.8942 0.5703
O ×1 at 0.0543 0.4393 0.2627
O ×1 at 0.8225 0.3916 0.4931
O ×1 at 0.8864 0.6603 0.8317
O ×1 at 0.2768 0.6118 0.1549
O ×1 at 0.2154 0.0786 0.4443
O ×1 at 0.7101 0.0627 0.8292
O ×1 at 0.3202 0.2834 0.6765
O ×1 at 0.4739 0.2347 0.3490
O ×1 at 0.3393 0.2427 0.0191
Volume 249.6 Å³ per formula unit, formation energy −2.104 eV/atom

### BiB2O5
Space group C2 (No. 5), 64 atoms in the conventional cell
Cell: a = 11.388 Å, b = 6.694 Å, c = 9.800 Å, β = 104.13 °
Bi ×4 at 0.1896 0.1722 0.0361
Bi ×4 at 0.2072 0.8080 0.5592
B ×4 at 0.6381 0.1903 0.1257
B ×4 at 0.5033 0.2680 0.7152
B ×4 at 0.6351 0.8106 0.6103
B ×4 at 0.5225 0.7320 0.2548
O ×4 at 0.7941 0.8577 0.8756
O ×4 at 0.8006 0.1418 0.4063
O ×4 at 0.6267 0.2651 0.7268
O ×4 at 0.6707 0.0289 0.0589
O ×4 at 0.6482 0.7471 0.2804
O ×4 at 0.6768 0.9734 0.5464
O ×4 at 0.5290 0.6292 0.8611
O ×4 at 0.5392 0.1753 0.1845
O ×4 at 0.5641 0.3706 0.4000
O ×4 at 0.5341 0.8298 0.6566
Volume 90.6 Å³ per formula unit, formation energy −1.932 eV/atom

### BiB3O6
Space group P2_1/c (No. 14), 40 atoms in the conventional cell
Cell: a = 4.408 Å, b = 6.713 Å, c = 13.877 Å, β = 95.85 °
Bi ×4 at 0.7837 0.7991 0.4318
B ×4 at 0.8248 0.1914 0.2510
B ×4 at 0.8822 0.9194 0.1400
B ×4 at 0.6537 0.2415 0.9111
O ×4 at 0.3380 0.1921 0.9275
O ×4 at 0.1610 0.5636 0.5928
O ×4 at 0.7683 0.3808 0.6572
O ×4 at 0.3506 0.8598 0.6780
O ×4 at 0.0596 0.1785 0.7662
O ×4 at 0.2330 0.6279 0.0064
Volume 102.1 Å³ per formula unit, formation energy −2.365 eV/atom